## Crystal structure (calculated, from a machine-learned potential, ±0.05 eV per atom)

### MnAl
Space group Pm-3m (No. 221), 2 atoms in the conventional cell
Cell: a = 2.967 Å
Mn ×1 at 0.0000 0.0000 0.0000; neighbours 8 Al at 2.57 Å, 6 Mn at 2.97 Å
Al ×1 at 0.5000 0.5000 0.5000; neighbours 8 Mn at 2.57 Å, 6 Al at 2.97 Å
Volume 26.1 Å³ per formula unit, formation energy -0.41 eV per formula unit

## JMn4Al8, J = Sc, Y and La, space group I4/mmm (No. 139)

ScMn4Al8: a 8.690 Å; c 5.163 Å; J–Al distance 2.89 Å; formation energy -4.08 eV per formula unit. YMn4Al8: a 8.804 Å; c 5.192 Å; J–Al distance 2.98 Å; formation energy -4.47 eV per formula unit. LaMn4Al8: a 8.975 Å; c 5.218 Å; J–Al distance 3.09 Å; formation energy -4.19 eV per formula unit.

## Polymorphs of MnAl2S4 (±5 kJ/mol)

1) Fd-3m, 128.9 Å³ per formula unit, energy above the lowest 0.0 kJ/mol; a = 10.104 Å; origin choice 2
   Mn (0.625, 0.625, 0.125): 4 S at 2.39 Å
   Al (0.000, 0.750, 0.250): 6 S at 2.41 Å
   S (0.262, 0.988, 0.988): 1 Mn at 2.39 Å, 3 Al at 2.41 Å

2) R3m, 136.2 Å³ per formula unit, energy above the lowest 97.7 kJ/mol; a = 3.633 Å, c = 35.754 Å
   Mn (0.667, 0.333, 0.399): 4 S at 2.32–2.54 Å
   Al (0.667, 0.333, 0.629): 6 S at 2.39–2.51 Å
   Al (0.000, 0.000, 0.528): 4 S at 2.24–2.26 Å
   S (0.333, 0.667, 0.661): 3 Al at 2.39 Å, 1 Mn at 2.54 Å
   S (0.667, 0.333, 0.504): 3 Al at 2.26 Å
   S (0.000, 0.000, 0.426): 3 Mn at 2.32 Å
   S (0.000, 0.000, 0.591): 4 Al at 2.24–2.51 Å

## Crystal structures (±5 kJ/mol per atom)

### Sc3Mn3Al7Si5
Space group P6_3/mmc (No. 194), 36 atoms in the conventional cell
Cell: a = 8.302 Å, c = 8.942 Å
Sc ×6; neighbours 4 Si at 2.67–2.84 Å, 7 Al at 2.88–3.06 Å, 4 Mn at 3.13 Å, 2 Sc at 3.32 Å
Mn ×6; neighbours 4 Si at 2.40–2.43 Å, 4 Al at 2.52 Å, 4 Sc at 3.13 Å
Al ×12; neighbours 2 Mn at 2.52 Å, 3 Si at 2.62–2.66 Å, 3 Al at 2.75–2.81 Å, 3 Sc at 2.99–3.06 Å
Al ×2; neighbours 6 Al at 2.81 Å, 3 Sc at 2.88 Å
Si ×6; neighbours 2 Mn at 2.40 Å, 4 Al at 2.62 Å, 2 Si at 2.66 Å, 2 Sc at 2.84 Å
Si ×4; neighbours 3 Mn at 2.43 Å, 3 Al at 2.66 Å, 3 Sc at 2.67 Å
Volume 266.9 Å³ per formula unit, formation energy -845 kJ/mol

### Mn3Al4Si2
Space group C2 (No. 5), 36 atoms in the conventional cell
Cell: a = 4.563 Å, b = 7.846 Å, c = 12.927 Å, β = 99.79 °
Mn ×2; neighbours 4 Al at 2.47–2.50 Å, 6 Si at 2.57–2.65 Å, 4 Mn at 3.05–3.06 Å
Mn ×4; neighbours 7 Al at 2.47–2.64 Å, 3 Si at 2.56–2.67 Å, 4 Mn at 3.11–3.16 Å
Mn ×4; neighbours 3 Si at 2.42–2.53 Å, 7 Al at 2.55–2.67 Å, 4 Mn at 3.05–3.16 Å
Mn ×2; neighbours 2 Si at 2.48 Å, 8 Al at 2.53–2.65 Å, 4 Mn at 3.11 Å
Al ×4; neighbours 2 Al at 2.52 Å, 5 Mn at 2.53–2.64 Å, 3 Si at 2.58–2.69 Å
Al ×4; neighbours 5 Mn at 2.47–2.66 Å, 2 Si at 2.51–2.53 Å, 3 Al at 2.60–2.67 Å
Al ×2; neighbours 5 Mn at 2.49–2.63 Å, 2 Si at 2.53 Å, 3 Al at 2.61–2.66 Å
Al ×4; neighbours 5 Mn at 2.47–2.67 Å, 1 Si at 2.48 Å, 4 Al at 2.52–2.67 Å
Al ×2; neighbours 5 Mn at 2.51–2.65 Å, 5 Al at 2.52–2.66 Å
Si ×2; neighbours 5 Mn at 2.43–2.64 Å, 2 Al at 2.53 Å, 2 Si at 2.60 Å
Si ×4; neighbours 5 Mn at 2.48–2.67 Å, 5 Al at 2.51–2.69 Å
Si ×2; neighbours 5 Mn at 2.42–2.65 Å, 2 Al at 2.48 Å, 2 Si at 2.60 Å
Volume 114.0 Å³ per formula unit, formation energy -221 kJ/mol

### SmMn4Al8
Space group I4/mmm (No. 139), 26 atoms in the conventional cell
Cell: a = 8.859 Å, c = 5.195 Å
Sm ×2; neighbours 12 Al at 3.02–3.28 Å, 8 Mn at 3.39 Å
Mn ×8; neighbours 8 Al at 2.58–2.69 Å, 2 Mn at 2.60 Å, 2 Sm at 3.39 Å
Al ×8; neighbours 4 Mn at 2.58 Å, 6 Al at 2.79–2.83 Å, 2 Sm at 3.28 Å
Al ×8; neighbours 4 Mn at 2.69 Å, 5 Al at 2.79–2.83 Å, 1 Sm at 3.02 Å
Volume 203.9 Å³ per formula unit, formation energy -428 kJ/mol
Same arrangement of atoms: NpCr4Al8, UCu4Al8, NdFe4Al8, NdCr4Al8